## Polymorphs of MgSm2Cr2O8 (calculated, ±7 meV/atom)

A) C2, 172.1 Å³ per formula unit, energy above the lowest 0 meV/atom; a = 9.570 Å, b = 7.295 Å, c = 6.378 Å, β = 129.4 °
   Sm: 8 O at 2.29–2.64 Å
   Mg: 6 O at 1.98–2.26 Å
   Cr: 4 O at 1.73–1.83 Å
   O: 1 Cr at 1.73–1.83 Å, 0 to 1 Mg at 1.98–2.26 Å, 2 Sm at 2.29–2.64 Å

B) C2, 175.3 Å³ per formula unit, energy above the lowest 10 meV/atom; a = 6.389 Å, b = 10.293 Å, c = 6.192 Å, β = 120.6 °
   Sm: 8 O at 2.28–2.55 Å
   Mg: 4 O at 1.96 Å
   Cr: 4 O at 1.73–1.84 Å
   O: 1 Cr at 1.73–1.84 Å, 2 Sm at 2.28–2.55 Å, 0 to 1 Mg at 1.96 Å

## Polymorphs of MgSm2Mo2I8O30 (±30 kJ/mol)

1) P1, 623.3 Å³ per formula unit, relative energy 103.7 kJ/mol; a = 6.828 Å, b = 7.095 Å, c = 14.180 Å, α = 88.2 °, β = 87.6 °, γ = 65.3 °
   Sm: 8 O at 2.27–2.68 Å
   Mg: 5 O at 1.97–2.07 Å
   Mo: 6 O at 1.71–2.36 Å
   I: 3 to 4 O at 1.77–2.43 Å
   O: 0 to 2 I at 1.77–2.43 Å, 0 to 1 Mo at 1.71–2.36 Å, 0 to 1 Sm at 2.27–2.68 Å, 0 to 1 Mg at 1.97–2.07 Å

2) P1, 619.2 Å³ per formula unit, relative energy 124.9 kJ/mol; a = 6.747 Å, b = 7.087 Å, c = 14.213 Å, α = 91.4 °, β = 91.0 °, γ = 114.2 °
   Sm: 8 O at 2.25–2.86 Å
   Mg: 5 O at 1.97–2.24 Å
   Mo: 6 O at 1.72–2.29 Å
   I: 3 to 4 O at 1.78–2.43 Å
   O: 0 to 1 I at 1.78–2.43 Å, 0 to 1 Mo at 1.72–2.29 Å, 0 to 1 Mg at 1.97–2.24 Å, 0 to 1 Sm at 2.25–2.86 Å

3) P1, 632.5 Å³ per formula unit, relative energy 185.2 kJ/mol; a = 6.960 Å, b = 7.008 Å, c = 14.301 Å, α = 90.6 °, β = 90.1 °, γ = 114.9 °
   Sm: 8 O at 2.31–2.57 Å
   Mg: 4 O at 1.92–1.96 Å
   Mo: 6 O at 1.71–2.26 Å
   I: 3 to 4 O at 1.77–2.33 Å
   O: 0 to 1 I at 1.77–2.33 Å, 0 to 1 Mo at 1.71–2.26 Å, 0 to 1 Sm at 2.31–2.57 Å, 0 to 1 Mg at 1.92–1.96 Å

4) P1, 610.6 Å³ per formula unit, relative energy 124.9 kJ/mol; a = 6.863 Å, b = 7.021 Å, c = 14.121 Å, α = 88.6 °, β = 87.9 °, γ = 63.9 °
   Sm: 8 to 9 O at 2.33–3.03 Å
   Mg: 5 O at 1.97–2.15 Å
   Mo: 6 O at 1.73–2.26 Å
   I: 3 O at 1.77–1.88 Å
   O: 0 to 1 I at 1.77–1.88 Å, 0 to 1 Mo at 1.73–2.26 Å, 0 to 1 Mg at 1.97–2.15 Å, 0 to 1 Sm at 2.33–3.03 Å

5) P1, 616.6 Å³ per formula unit, relative energy 0.0 kJ/mol; a = 6.943 Å, b = 7.014 Å, c = 14.019 Å, α = 87.4 °, β = 88.7 °, γ = 64.7 °
   Sm: 8 to 9 O at 2.30–3.16 Å
   Mg: 6 O at 1.94–2.38 Å
   Mo: 6 O at 1.72–2.26 Å
   I: 3 to 4 O at 1.79–2.46 Å
   O: 0 to 2 I at 1.79–2.46 Å, 0 to 1 Mo at 1.72–2.26 Å, 0 to 1 Mg at 1.94–2.38 Å, 0 to 1 Sm at 2.30–3.16 Å

6) P1, 624.9 Å³ per formula unit, relative energy 158.6 kJ/mol; a = 7.014 Å, b = 7.045 Å, c = 14.023 Å, α = 88.2 °, β = 88.5 °, γ = 64.5 °
   Sm: 8 to 9 O at 2.29–3.27 Å
   Mg: 5 O at 1.96–2.23 Å
   Mo: 6 O at 1.72–2.25 Å
   I: 3 to 4 O at 1.78–2.46 Å
   O: 0 to 2 I at 1.78–2.46 Å, 0 to 1 Mo at 1.72–2.25 Å, 0 to 1 Mg at 1.96–2.23 Å, 0 to 1 Sm at 2.29–3.27 Å

## Polymorphs of MgSm2Nb2O8 (±2 kcal/mol)

a) C2, 200.1 Å³ per formula unit, relative energy 0.0 kcal/mol; a = 6.678 Å, b = 14.831 Å, c = 5.215 Å, β = 129.2 °
   Sm: 6 O at 2.25–2.50 Å
   Mg: 4 O at 1.96 Å
   Nb: 6 O at 1.96–2.28 Å
   O: 1 to 2 Nb at 1.96–2.28 Å, 1 to 2 Sm at 2.25–2.50 Å, 0 to 1 Mg at 1.96 Å
b) C2, 165.7 Å³ per formula unit, relative energy 29.6 kcal/mol; a = 7.623 Å, b = 11.266 Å, c = 5.317 Å, β = 133.5 °
   Sm: 8 O at 2.31–2.72 Å
   Mg: 6 O at 2.04–2.18 Å
   Nb: 6 O at 1.88–2.86 Å
   O: 0 to 1 Mg at 2.04–2.18 Å, 1 to 2 Nb at 1.88–2.86 Å, 2 Sm at 2.31–2.72 Å